Relaxed crystal structure (calculated, ±0.03 eV/atom)

### K5NaS4Cl2O12
Space group P4/mnc (No. 128), 48 atoms in the conventional cell
Cell: a = 8.434 Å, c = 11.447 Å
K ×2 at 0.5000 0.5000 0.5000; neighbours 2 Cl at 3.02 Å, 8 O at 3.18 Å
K ×8 at 0.3149 0.1851 0.2500; neighbours 8 O at 2.80–3.47 Å, 2 Cl at 3.08 Å
Na ×2 at 0.0000 0.0000 0.5000; neighbours 4 O at 2.31 Å, 2 Cl at 2.70 Å
S ×8 at 0.0709 0.3967 0.5000; neighbours 3 O at 1.45 Å, 1 S at 2.11 Å
Cl ×4 at 0.0000 0.0000 0.2642; neighbours 1 Na at 2.70 Å, 5 K at 3.02–3.08 Å
O ×8 at 0.2706 0.0460 0.5000; neighbours 1 S at 1.45 Å, 1 Na at 2.31 Å, 2 K at 3.12 Å
O ×16 at 0.5916 0.1645 0.3937; neighbours 1 S at 1.45 Å, 4 K at 2.80–3.47 Å
Volume 407.1 Å³ per formula unit, formation energy -1.920 eV/atom